Relaxed crystal structures (computed, ±5 kJ/mol per atom)

### Cs2AgLaCl6
Space group Fm-3m (No. 225), 40 atoms in the conventional cell
Cell: a = 10.877 Å
Cs ×8 at 0.7500 0.7500 0.2500; neighbours 12 Cl at 3.85 Å
La ×4 at 0.0000 0.0000 0.5000; neighbours 6 Cl at 2.74 Å
Ag ×4 at 0.5000 0.5000 0.0000; neighbours 6 Cl at 2.69 Å
Cl ×24 at 0.7524 0.0000 0.0000; neighbours 1 Ag at 2.69 Å, 1 La at 2.74 Å, 4 Cs at 3.85 Å
Volume 321.7 Å³ per formula unit, formation energy -2091 kJ/mol

---

### TaNi3
Space group I4/mmm (No. 139), 8 atoms in the conventional cell
Cell: a = 3.614 Å, c = 7.430 Å
Ta ×2 at 0.5000 0.5000 0.5000; neighbours 12 Ni at 2.56–2.59 Å, 4 Ta at 3.61 Å
Ni ×2 at 0.0000 0.0000 0.5000; neighbours 4 Ta at 2.56 Å, 8 Ni at 2.59 Å
Ni ×4 at 0.5000 0.0000 0.2500; neighbours 8 Ni at 2.56–2.59 Å, 4 Ta at 2.59 Å
Volume 48.5 Å³ per formula unit, formation energy -141 kJ/mol

---

### KMo2Cl7O2
Space group C2/c (No. 15), 48 atoms in the conventional cell
Cell: a = 10.885 Å, b = 11.374 Å, c = 10.148 Å, β = 109.87 °
K ×4 at 0.0000 0.4169 0.2500; neighbours 2 O at 2.75 Å, 8 Cl at 3.21–3.38 Å
Mo ×8 at 0.8878 0.7584 0.3408; neighbours 1 O at 1.65 Å, 5 Cl at 2.31–2.79 Å
Cl ×8 at 0.1343 0.3355 0.8786; neighbours 2 Mo at 2.41–2.79 Å, 1 K at 3.24 Å
Cl ×8 at 0.9907 0.8222 0.5680; neighbours 1 Mo at 2.31 Å, 1 K at 3.27 Å
Cl ×4 at 0.0000 0.9100 0.2500; neighbours 2 Mo at 2.47 Å
Cl ×8 at 0.8394 0.4218 0.9193; neighbours 1 Mo at 2.32 Å, 2 K at 3.21–3.38 Å
O ×8 at 0.7540 0.6719 0.7034; neighbours 1 Mo at 1.65 Å, 1 K at 2.75 Å
Volume 295.4 Å³ per formula unit, formation energy -1705 kJ/mol

---

### Mn5Ge3
Space group P6_3/mcm (No. 193), 16 atoms in the conventional cell
Cell: a = 7.156 Å, c = 4.993 Å
Mn ×6 at 0.2398 0.2398 0.7500; neighbours 5 Ge at 2.48–2.74 Å, 10 Mn at 2.97–3.05 Å
Mn ×4 at 0.3333 0.6667 0.0000; neighbours 8 Mn at 2.50–3.05 Å, 6 Ge at 2.52 Å
Ge ×6 at 0.6033 0.0000 0.2500; neighbours 9 Mn at 2.48–2.74 Å
Volume 110.7 Å³ per formula unit, formation energy -143 kJ/mol

---

### SrCa7Mn7TiO23
Space group P1 (No. 1), 156 atoms in the conventional cell
Cell: a = 10.636 Å, b = 10.640 Å, c = 15.094 Å, α = 90.04 °, β = 90.03 °, γ = 90.41 °
Sr: neighbours 8 to 12 O at 2.36–3.25 Å
Ca: neighbours 8 to 12 O at 2.26–3.14 Å
Ti: neighbours 4 to 6 O at 1.76–2.16 Å
Mn: neighbours 4 to 6 O at 1.79–2.42 Å
O: neighbours 0 to 2 Mn at 1.79–2.42 Å, 0 to 4 Ca at 2.26–3.14 Å, 0 to 3 Sr at 2.36–3.25 Å, 0 to 2 Ti at 1.76–2.16 Å
Volume 427.0 Å³ per formula unit, formation energy -9983 kJ/mol

---

### Tb3Ag3Ga8
Space group Immm (No. 71), 28 atoms in the conventional cell
Cell: a = 4.266 Å, b = 9.495 Å, c = 12.787 Å
Tb ×2 at 0.5000 0.0000 0.5000; neighbours 12 Ga at 3.19–3.24 Å, 4 Ag at 3.59 Å, 4 Tb at 3.82–4.27 Å
Tb ×4 at 0.5000 0.0000 0.2009; neighbours 12 Ga at 3.06–3.55 Å, 4 Ag at 3.17–3.34 Å, 3 Tb at 3.82–4.27 Å
Ga ×8 at 0.5000 0.7174 0.3587; neighbours 3 Ga at 2.58–2.69 Å, 3 Ag at 2.74–2.80 Å, 4 Tb at 3.06–3.36 Å
Ga ×8 at 0.0000 0.1311 0.6583; neighbours 4 Ga at 2.49–2.69 Å, 1 Ag at 2.61 Å, 5 Tb at 3.06–3.55 Å
Ag ×2 at 0.5000 0.5000 0.5000; neighbours 4 Ga at 2.74 Å, 4 Ag at 2.83 Å, 4 Tb at 3.34 Å
Ag ×4 at 0.0000 0.3044 0.5000; neighbours 6 Ga at 2.61–2.80 Å, 2 Ag at 2.83 Å, 4 Tb at 3.17–3.59 Å
Volume 259.0 Å³ per formula unit, formation energy -734 kJ/mol


Ba2YMn3O8
Space group I4/mmm (No. 139), 56 atoms in the conventional cell
Cell: a = 5.519 Å, c = 23.078 Å
Ba ×8; neighbours 12 O at 2.74–3.14 Å
Y ×4; neighbours 8 O at 2.40 Å
Mn ×4; neighbours 6 O at 1.94–1.96 Å
Mn ×4; neighbours 5 O at 1.93–2.03 Å
Mn ×4; neighbours 5 O at 1.97–2.06 Å
O ×8; neighbours 2 Mn at 1.95 Å, 4 Ba at 2.74 Å
O ×4; neighbours 2 Mn at 1.96–2.03 Å, 4 Ba at 2.76 Å
O ×4; neighbours 2 Mn at 1.94–1.97 Å, 4 Ba at 2.76 Å
O ×16; neighbours 2 Mn at 1.93–2.06 Å, 2 Y at 2.40 Å, 2 Ba at 3.14 Å
Volume 175.7 Å³ per formula unit, formation energy -3713 kJ/mol

YPdGe
Space group Imm2 (No. 44), 36 atoms in the conventional cell
Cell: a = 4.351 Å, b = 20.844 Å, c = 7.529 Å
Y ×2; neighbours 6 Pd at 3.08 Å, 6 Ge at 3.08–3.17 Å, 6 Y at 3.54–4.35 Å
Y ×4; neighbours 6 Pd at 2.93–3.17 Å, 6 Ge at 3.00–3.23 Å, 6 Y at 3.51–4.35 Å
Y ×2; neighbours 6 Ge at 2.98 Å, 6 Pd at 3.18–3.21 Å, 6 Y at 3.53–4.35 Å
Y ×4; neighbours 6 Pd at 3.01–3.12 Å, 6 Ge at 3.04–3.19 Å, 6 Y at 3.51–4.35 Å
Ge ×4; neighbours 3 Pd at 2.53–2.59 Å, 1 Ge at 2.71 Å, 6 Y at 2.98–3.17 Å
Ge ×4; neighbours 4 Pd at 2.53–2.72 Å, 6 Y at 3.00–3.19 Å
Ge ×4; neighbours 4 Pd at 2.54–2.88 Å, 6 Y at 2.98–3.23 Å
Pd ×4; neighbours 4 Ge at 2.54–2.72 Å, 6 Y at 2.98–3.21 Å
Pd ×4; neighbours 4 Ge at 2.53–2.88 Å, 6 Y at 3.01–3.17 Å
Pd ×4; neighbours 3 Ge at 2.53–2.54 Å, 6 Y at 2.93–3.18 Å, 1 Pd at 2.99 Å
Volume 56.9 Å³ per formula unit, formation energy -314 kJ/mol

LiMnF5
Space group Pnma (No. 62), 28 atoms in the conventional cell
Cell: a = 7.161 Å, b = 6.328 Å, c = 7.091 Å
Li ×4; neighbours 4 F at 1.88–1.94 Å
Mn ×4; neighbours 6 F at 1.77–1.86 Å
F ×4; neighbours 1 Mn at 1.77 Å, 1 Li at 1.88 Å
F ×4; neighbours 1 Mn at 1.77 Å, 1 Li at 1.90 Å
F ×4; neighbours 2 Mn at 1.84–1.86 Å
F ×8; neighbours 1 Mn at 1.78 Å, 1 Li at 1.94 Å
Volume 80.3 Å³ per formula unit, formation energy -1753 kJ/mol

HoNbRu2
Space group Fm-3m (No. 225), 16 atoms in the conventional cell
Cell: a = 6.478 Å
Ho ×4; neighbours 8 Ru at 2.80 Å, 6 Nb at 3.24 Å, 12 Ho at 4.58 Å
Nb ×4; neighbours 8 Ru at 2.80 Å, 6 Ho at 3.24 Å
Ru ×8; neighbours 4 Nb at 2.80 Å, 4 Ho at 2.80 Å, 6 Ru at 3.24 Å
Volume 68.0 Å³ per formula unit, formation energy -125 kJ/mol

Eu2FeHfO6
Space group Fm-3m (No. 225), 40 atoms in the conventional cell
Cell: a = 7.967 Å
Eu ×8; neighbours 12 O at 2.82 Å
Hf ×4; neighbours 6 O at 2.02 Å
Fe ×4; neighbours 6 O at 1.96 Å
O ×24; neighbours 1 Fe at 1.96 Å, 1 Hf at 2.02 Å, 4 Eu at 2.82 Å
Volume 126.4 Å³ per formula unit, formation energy -2890 kJ/mol

Co2Nd2I
Space group P6_3/mmc (No. 194), 10 atoms in the conventional cell
Cell: a = 4.014 Å, c = 17.167 Å
Nd ×4; neighbours 6 Co at 2.94–2.96 Å, 3 I at 3.38 Å
Co ×4; neighbours 3 Co at 2.32 Å, 6 Nd at 2.94–2.96 Å
I ×2; neighbours 6 Nd at 3.38 Å
Volume 119.7 Å³ per formula unit, formation energy -302 kJ/mol